## Relaxed crystal structures (computed, machine-learned potential, ±0.05 eV per atom)

### Nb2OsB2
Space group P4/mnc (No. 128), 20 atoms in the conventional cell
Cell: a = 5.894 Å, c = 6.807 Å
Nb ×8 at 0.6644 0.8130 0.5000
B ×8 at 0.3859 0.8859 0.2500
Os ×4 at 0.5000 0.5000 0.2205
Volume 59.1 Å³ per formula unit, formation energy -3.26 eV per formula unit

### AgInS2
Space group R3m (No. 160), 12 atoms in the conventional cell
Cell: a = 3.780 Å, c = 20.684 Å
In ×3 at 0.6667 0.3333 0.3342
Ag ×3 at 0.3333 0.6667 0.5156
S ×3 at 0.3333 0.6667 0.3986
S ×3 at 0.6667 0.3333 0.5927
Volume 85.3 Å³ per formula unit, formation energy -2.01 eV per formula unit

## Relaxed crystal structures (±3 kJ/mol per atom)

### Bi61VSi3O100
Space group R3 (No. 146), 495 atoms in the conventional cell
Cell: a = 14.267 Å, c = 43.853 Å
Volume 2576.8 Å³ per formula unit, formation energy -21365 kJ/mol

### AgSbS2
Space group Pm (No. 6), 4 atoms in the conventional cell
Cell: a = 3.983 Å, b = 3.831 Å, c = 5.739 Å, β = 92.28 °
Ag ×1 at 0.0353 0.0000 0.9721
Sb ×1 at 0.5165 0.5000 0.4609
S ×1 at 0.9402 0.0000 0.5195
S ×1 at 0.5081 0.5000 0.0474
Volume 87.5 Å³ per formula unit, formation energy -84 kJ/mol